Crystal structures (calculated, ±0.03 eV per atom)

CoNb2O6
Space group Pbcn (No. 60), 36 atoms in the conventional cell
Cell: a = 14.104 Å, b = 5.698 Å, c = 5.026 Å
Nb ×8 at 0.8399 0.6813 0.7514; neighbours 6 O at 1.80–2.26 Å
Co ×4 at 0.0000 0.8368 0.2500; neighbours 6 O at 2.07–2.11 Å
O ×8 at 0.9047 0.6061 0.0736; neighbours 2 Nb at 1.91–2.08 Å, 1 Co at 2.08 Å
O ×8 at 0.9202 0.8835 0.5926; neighbours 1 Nb at 1.80 Å, 2 Co at 2.07–2.11 Å
O ×8 at 0.7440 0.8777 0.9196; neighbours 3 Nb at 1.95–2.26 Å
Volume 101.0 Å³ per formula unit, formation energy -22.90 eV per formula unit

Co4Nb2O9
Space group P-3c1 (No. 165), 30 atoms in the conventional cell
Cell: a = 5.147 Å, c = 14.048 Å
Nb ×4 at 0.0000 0.0000 0.1419; neighbours 6 O at 1.89–2.12 Å
Co ×4 at 0.6667 0.3333 0.5146; neighbours 6 O at 2.06–2.14 Å
Co ×4 at 0.6667 0.3333 0.3071; neighbours 6 O at 2.01–2.24 Å
O ×6 at 0.0000 0.2883 0.7500; neighbours 2 Co at 2.01 Å, 2 Nb at 2.12 Å
O ×12 at 0.3201 0.9771 0.0842; neighbours 1 Nb at 1.89 Å, 3 Co at 2.06–2.24 Å
Volume 161.2 Å³ per formula unit, formation energy -30.32 eV per formula unit

Co3Nb2P4O28
Space group P2_1/c (No. 14), 74 atoms in the conventional cell
Cell: a = 5.074 Å, b = 11.074 Å, c = 18.718 Å, β = 100.41 °
Nb ×4 at 0.2334 0.2066 0.9809; neighbours 6 O at 1.78–2.09 Å
Co ×2 at 0.5000 0.5000 0.0000; neighbours 6 O at 1.71–1.90 Å
Co ×4 at 0.7216 0.4269 0.7393; neighbours 4 O at 1.61–1.82 Å
P ×4 at 0.6491 0.3190 0.8851; neighbours 4 O at 1.52–1.55 Å
P ×4 at 0.8001 0.4130 0.5803; neighbours 4 O at 1.51–1.55 Å
O ×4 at 0.3557 0.3493 0.0157; neighbours 1 Nb at 1.78 Å, 1 Co at 1.87 Å
O ×4 at 0.5962 0.3238 0.8007; neighbours 1 P at 1.55 Å, 1 Co at 1.82 Å
O ×4 at 0.8762 0.5428 0.5716; neighbours 1 P at 1.51 Å, 1 Nb at 2.09 Å
O ×4 at 0.9735 0.3262 0.5450; neighbours 1 P at 1.53 Å, 1 Nb at 1.97 Å
O ×4 at 0.5846 0.4441 0.9108; neighbours 1 P at 1.52 Å, 1 Co at 1.90 Å
O ×4 at 0.9408 0.2829 0.9107; neighbours 1 P at 1.52 Å, 1 Nb at 1.99 Å
O ×4 at 0.4698 0.2188 0.9062; neighbours 1 P at 1.53 Å, 1 Nb at 2.01 Å
O ×4 at 0.5054 0.3901 0.5483; neighbours 1 P at 1.53 Å, 1 Nb at 2.00 Å
O ×4 at 0.8575 0.3762 0.6618; neighbours 1 P at 1.55 Å, 1 Co at 1.81 Å
O ×4 at 0.1939 0.5457 0.9543; neighbours 1 Co at 1.71 Å
O ×4 at 0.4741 0.5097 0.7021; neighbours 1 Co at 1.61 Å
O ×4 at 0.5568 0.1546 0.6739; neighbours 1 O at 1.21 Å
O ×4 at 0.3395 0.2015 0.6688; neighbours 1 O at 1.21 Å
O ×4 at 0.9607 0.4953 0.7921; neighbours 1 Co at 1.61 Å
Volume 517.2 Å³ per formula unit, formation energy -54.61 eV per formula unit

CoPb2NbO6
Space group Fm-3m (No. 225), 40 atoms in the conventional cell
Cell: a = 7.780 Å
Nb ×4 at 0.5000 0.0000 0.5000; neighbours 6 O at 1.98 Å
Co ×4 at 0.5000 0.5000 0.5000; neighbours 6 O at 1.91 Å
Pb ×8 at 0.2500 0.7500 0.7500; neighbours 12 O at 2.75 Å
O ×24 at 0.2541 0.5000 0.5000; neighbours 1 Co at 1.91 Å, 1 Nb at 1.98 Å, 4 Pb at 2.75 Å
Volume 117.7 Å³ per formula unit, formation energy -17.49 eV per formula unit

Sr3CoNbO7
Space group P1 (No. 1), 48 atoms in the conventional cell
Cell: a = 7.815 Å, b = 8.735 Å, c = 10.901 Å, α = 94.59 °, β = 100.33 °, γ = 116.57 °
Sr ×1 at 0.2311 0.1543 0.6170; neighbours 9 O at 2.33–2.78 Å
Sr ×1 at 0.7320 0.1545 0.6183; neighbours 9 O at 2.32–2.77 Å
Sr ×1 at 0.9821 0.6550 0.6183; neighbours 9 O at 2.32–2.75 Å
Sr ×1 at 0.4811 0.6539 0.6170; neighbours 9 O at 2.33–2.77 Å
Sr ×1 at 0.7617 0.8410 0.3647; neighbours 9 O at 2.61–2.81 Å
Sr ×1 at 0.2615 0.8409 0.3644; neighbours 9 O at 2.61–2.81 Å
Sr ×1 at 0.5140 0.3410 0.3644; neighbours 9 O at 2.61–2.81 Å
Sr ×1 at 0.0094 0.3416 0.3645; neighbours 9 O at 2.61–2.81 Å
Sr ×1 at 0.6376 0.7584 0.0338; neighbours 12 O at 2.56–3.19 Å
Sr ×1 at 0.1375 0.7585 0.0335; neighbours 12 O at 2.55–3.16 Å
Sr ×1 at 0.3926 0.2588 0.0347; neighbours 12 O at 2.55–3.22 Å
Sr ×1 at 0.8832 0.2585 0.0347; neighbours 12 O at 2.55–3.23 Å
Nb ×1 at 0.9275 0.9521 0.8063; neighbours 6 O at 1.88–2.05 Å
Nb ×1 at 0.4271 0.9512 0.8058; neighbours 6 O at 1.88–2.04 Å
Nb ×1 at 0.6771 0.4518 0.8058; neighbours 6 O at 1.88–2.05 Å
Nb ×1 at 0.1772 0.4511 0.8063; neighbours 6 O at 1.88–2.05 Å
Co ×1 at 0.0782 0.0527 0.2076; neighbours 6 O at 1.87–2.35 Å
Co ×1 at 0.8289 0.5532 0.2096; neighbours 6 O at 1.89–2.38 Å
Co ×1 at 0.5783 0.0517 0.2097; neighbours 6 O at 1.89–2.38 Å
Co ×1 at 0.3275 0.5511 0.2075; neighbours 6 O at 1.87–2.35 Å
O ×1 at 0.9951 0.9996 0.9849; neighbours 1 Nb at 1.88 Å, 1 Co at 2.35 Å, 4 Sr at 2.81–2.83 Å
O ×1 at 0.4946 0.9953 0.9840; neighbours 1 Nb at 1.88 Å, 1 Co at 2.38 Å, 4 Sr at 2.79–2.81 Å
O ×1 at 0.7417 0.4967 0.9839; neighbours 1 Nb at 1.88 Å, 1 Co at 2.38 Å, 4 Sr at 2.78–2.82 Å
O ×1 at 0.2454 0.4928 0.9848; neighbours 1 Nb at 1.88 Å, 1 Co at 2.35 Å, 4 Sr at 2.80–2.84 Å
O ×1 at 0.1515 0.1044 0.3960; neighbours 1 Co at 1.99 Å, 5 Sr at 2.33–2.81 Å
O ×1 at 0.6460 0.0934 0.3987; neighbours 1 Co at 1.99 Å, 5 Sr at 2.32–2.81 Å
O ×1 at 0.9032 0.6057 0.3985; neighbours 1 Co at 1.99 Å, 5 Sr at 2.32–2.81 Å
O ×1 at 0.3952 0.5937 0.3959; neighbours 1 Co at 1.99 Å, 5 Sr at 2.33–2.81 Å
O ×1 at 0.8547 0.9019 0.6119; neighbours 1 Nb at 2.05 Å, 5 Sr at 2.61–2.77 Å
O ×1 at 0.3534 0.9022 0.6119; neighbours 1 Nb at 2.04 Å, 5 Sr at 2.61–2.77 Å
O ×1 at 0.6076 0.4038 0.6118; neighbours 1 Nb at 2.05 Å, 5 Sr at 2.61–2.78 Å
O ×1 at 0.1023 0.4040 0.6119; neighbours 1 Nb at 2.05 Å, 5 Sr at 2.61–2.78 Å
O ×1 at 0.9524 0.8096 0.1902; neighbours 2 Co at 1.87–2.05 Å, 4 Sr at 2.56–2.69 Å
O ×1 at 0.4402 0.7856 0.1901; neighbours 2 Co at 1.87–2.05 Å, 4 Sr at 2.56–2.69 Å
O ×1 at 0.6976 0.2984 0.1935; neighbours 2 Co at 1.97 Å, 4 Sr at 2.55–2.64 Å
O ×1 at 0.1959 0.2973 0.1892; neighbours 2 Co at 1.96 Å, 4 Sr at 2.57–2.70 Å
O ×1 at 0.8114 0.0469 0.1914; neighbours 2 Co at 1.89–2.04 Å, 4 Sr at 2.56–2.68 Å
O ×1 at 0.3309 0.0467 0.1907; neighbours 2 Co at 1.89–2.04 Å, 4 Sr at 2.56–2.68 Å
O ×1 at 0.5822 0.5489 0.1918; neighbours 2 Co at 1.89–2.04 Å, 4 Sr at 2.56–2.68 Å
O ×1 at 0.0618 0.5485 0.1901; neighbours 2 Co at 1.89–2.04 Å, 4 Sr at 2.55–2.69 Å
O ×1 at 0.0488 0.1986 0.7944; neighbours 2 Nb at 1.95 Å, 4 Sr at 2.70–3.23 Å
O ×1 at 0.5483 0.1993 0.7970; neighbours 2 Nb at 1.96 Å, 4 Sr at 2.72–3.16 Å
O ×1 at 0.7988 0.6999 0.7980; neighbours 2 Nb at 1.96 Å, 4 Sr at 2.73–3.16 Å
O ×1 at 0.2999 0.6990 0.7980; neighbours 2 Nb at 1.96 Å, 4 Sr at 2.73–3.16 Å
O ×1 at 0.1737 0.9486 0.7977; neighbours 2 Nb at 1.96 Å, 4 Sr at 2.71–3.18 Å
O ×1 at 0.6740 0.9497 0.7961; neighbours 2 Nb at 1.96 Å, 4 Sr at 2.70–3.18 Å
O ×1 at 0.9249 0.4500 0.7994; neighbours 2 Nb at 1.96 Å, 4 Sr at 2.73–3.16 Å
O ×1 at 0.4228 0.4486 0.7942; neighbours 2 Nb at 1.96 Å, 4 Sr at 2.70–3.20 Å
Volume 161.0 Å³ per formula unit, formation energy -33.36 eV per formula unit

Sr3CoNbO7
Space group Pc (No. 7), 24 atoms in the conventional cell
Cell: a = 11.058 Å, b = 5.451 Å, c = 5.450 Å, β = 104.26 °
Sr ×2 at 0.3881 0.7504 0.6960; neighbours 9 O at 2.33–3.17 Å
Sr ×2 at 0.6396 0.2496 0.8200; neighbours 9 O at 2.65–2.75 Å
Sr ×2 at 0.9699 0.2493 0.9855; neighbours 10 O at 2.57–2.86 Å
Nb ×2 at 0.1913 0.2509 0.5976; neighbours 6 O at 1.88–2.05 Å
Co ×2 at 0.7941 0.7493 0.8971; neighbours 6 O at 1.85–2.38 Å
O ×2 at 0.0158 0.2476 0.5077; neighbours 1 Nb at 1.88 Å, 1 Co at 2.38 Å, 4 Sr at 2.75–2.79 Å
O ×2 at 0.6053 0.7492 0.8031; neighbours 1 Co at 2.02 Å, 5 Sr at 2.33–2.75 Å
O ×2 at 0.3826 0.2502 0.6894; neighbours 1 Nb at 2.05 Å, 5 Sr at 2.70–2.75 Å
O ×2 at 0.8100 0.9875 0.6652; neighbours 2 Co at 1.85–2.02 Å, 4 Sr at 2.57–2.66 Å
O ×2 at 0.8107 0.5112 0.1453; neighbours 2 Co at 1.85–2.01 Å, 4 Sr at 2.58–2.67 Å
O ×2 at 0.1973 0.0569 0.9057; neighbours 2 Nb at 1.97 Å, 3 Sr at 2.53–3.12 Å
O ×2 at 0.1954 0.4393 0.2873; neighbours 2 Nb at 1.98 Å, 3 Sr at 2.53–3.17 Å
Volume 159.2 Å³ per formula unit, formation energy -33.52 eV per formula unit


Li4Co3L3Nb2O16, L = Ti, V, Cr and Fe, space group Cm (No. 8) (±0.7 kcal/mol per atom)

compound,a (Å),b (Å),c (Å),β (°),L–O distance (Å),formation energy from the elements (kcal/mol)
Li4Co3Ti3Nb2O16,10.277,5.888,9.656,90.5,1.84,-1660
Li4Co3V3Nb2O16,10.134,5.894,9.629,91.1,1.75,-1497
Li4Co3Cr3Nb2O16,9.955,5.757,9.370,90.7,1.93,-1434
Li4Co3Fe3Nb2O16,10.008,5.788,9.446,91.3,1.93,-1306


Crystal structures (±0.05 eV per atom)

Nb2ReCo
Space group Fm-3m (No. 225), 16 atoms in the conventional cell
Cell: a = 6.273 Å
Nb ×8; neighbours 4 Re at 2.72 Å, 4 Co at 2.72 Å, 6 Nb at 3.14 Å
Co ×4; neighbours 8 Nb at 2.72 Å, 6 Re at 3.14 Å
Re ×4; neighbours 8 Nb at 2.72 Å, 6 Co at 3.14 Å
Volume 61.7 Å³ per formula unit, formation energy -0.64 eV per formula unit

CoNb3S6
Space group P6_322 (No. 182), 20 atoms in the conventional cell
Cell: a = 5.750 Å, c = 11.862 Å
Nb ×4; neighbours 6 S at 2.46–2.49 Å
Nb ×2; neighbours 6 S at 2.46 Å
Co ×2; neighbours 6 S at 2.39 Å
S ×12; neighbours 1 Co at 2.39 Å, 3 Nb at 2.46–2.49 Å
Volume 169.8 Å³ per formula unit, formation energy -11.77 eV per formula unit

CoNb2S4
Space group Pnma (No. 62), 28 atoms in the conventional cell
Cell: a = 11.531 Å, b = 3.300 Å, c = 12.700 Å
Nb ×4; neighbours 6 S at 2.45–2.79 Å
Nb ×4; neighbours 6 S at 2.38–2.58 Å, 1 Co at 2.66 Å
Co ×4; neighbours 5 S at 2.33–2.56 Å, 1 Nb at 2.66 Å
S ×4; neighbours 3 Nb at 2.45–2.49 Å, 2 Co at 2.56 Å
S ×4; neighbours 2 Co at 2.38 Å, 3 Nb at 2.58–2.79 Å
S ×4; neighbours 3 Nb at 2.38–2.44 Å
S ×4; neighbours 1 Co at 2.33 Å, 3 Nb at 2.47–2.55 Å
Volume 120.8 Å³ per formula unit, formation energy -5.98 eV per formula unit

CoNb4S8
Space group P6_3/mmc (No. 194), 26 atoms in the conventional cell
Cell: a = 6.619 Å, c = 11.683 Å
Nb ×6; neighbours 6 S at 2.44–2.49 Å
Nb ×2; neighbours 6 S at 2.46 Å
Co ×2; neighbours 6 S at 2.36 Å
S ×12; neighbours 1 Co at 2.36 Å, 3 Nb at 2.46–2.49 Å
S ×4; neighbours 3 Nb at 2.44 Å
Volume 221.6 Å³ per formula unit, formation energy -15.40 eV per formula unit

CoNb2S4
Space group C2/m (No. 12), 14 atoms in the conventional cell
Cell: a = 5.763 Å, b = 3.327 Å, c = 12.489 Å, β = 99.40 °
Nb ×4; neighbours 6 S at 2.45–2.55 Å
Co ×2; neighbours 6 S at 2.44 Å
S ×4; neighbours 3 Co at 2.44 Å, 3 Nb at 2.55 Å
S ×4; neighbours 3 Nb at 2.45 Å
Volume 118.1 Å³ per formula unit, formation energy -5.73 eV per formula unit

Nb3Co8Si
Space group P1 (No. 1), 12 atoms in the conventional cell
Cell: a = 4.692 Å, b = 4.707 Å, c = 8.146 Å, α = 73.37 °, β = 90.00 °, γ = 60.43 °
Nb ×1; neighbours 12 Co at 2.61–2.94 Å, 4 Nb at 2.94–2.95 Å
Nb ×1; neighbours 12 Co at 2.49–3.16 Å, 1 Si at 2.82 Å, 3 Nb at 2.94–2.95 Å
Nb ×1; neighbours 12 Co at 2.58–2.98 Å, 3 Si at 2.82–2.85 Å, 1 Nb at 2.94 Å
Co ×1; neighbours 6 Co at 2.35–2.42 Å, 4 Nb at 2.50–2.80 Å, 2 Si at 2.68–2.98 Å
Co ×1; neighbours 6 Co at 2.35–2.42 Å, 1 Si at 2.44 Å, 5 Nb at 2.68–3.16 Å
Co ×1; neighbours 6 Co at 2.36–2.41 Å, 4 Nb at 2.49–2.91 Å, 2 Si at 2.63–2.95 Å
Co ×1; neighbours 6 Co at 2.33–2.41 Å, 5 Nb at 2.61–2.96 Å, 1 Si at 2.76 Å
Co ×1; neighbours 6 Co at 2.35–2.39 Å, 3 Si at 2.53–2.97 Å, 3 Nb at 2.58–2.93 Å
Co ×1; neighbours 6 Co at 2.36–2.42 Å, 6 Nb at 2.61–2.94 Å
Co ×1; neighbours 6 Co at 2.37–2.42 Å, 2 Si at 2.47–3.00 Å, 4 Nb at 2.55–3.00 Å
Co ×1; neighbours 6 Co at 2.33–2.41 Å, 5 Nb at 2.64–2.98 Å, 1 Si at 2.92 Å
Si ×1; neighbours 12 Co at 2.44–3.00 Å, 4 Nb at 2.82–2.85 Å
Volume 147.8 Å³ per formula unit, formation energy -1.87 eV per formula unit


Crystal structures (±1.2 kcal/mol per atom)

### NbCr4Si
Space group P-3m1 (No. 164), 12 atoms in the conventional cell
Cell: a = 4.909 Å, c = 7.601 Å
Nb ×2 at 0.3333 0.6667 0.4342
Cr ×1 at 0.0000 0.0000 0.5000
Cr ×1 at 0.0000 0.0000 0.0000
Cr ×6 at 0.8277 0.1723 0.2370
Si ×2 at 0.6667 0.3333 0.9284
Volume 79.3 Å³ per formula unit, formation energy 13 kcal/mol

---

### Nb2Cr4Si5
Space group Ibam (No. 72), 44 atoms in the conventional cell
Cell: a = 7.446 Å, b = 16.288 Å, c = 5.082 Å
Nb ×8 at 0.5000 0.8100 0.2500
Cr ×8 at 0.7494 0.9388 0.5000
Cr ×8 at 0.1199 0.8579 0.5000
Si ×8 at 0.9095 0.5602 0.5000
Si ×8 at 0.8068 0.7958 0.5000
Si ×4 at 0.0000 0.0000 0.2500
Volume 154.1 Å³ per formula unit, formation energy -44 kcal/mol

---

### Nb4Cr7Si8
Space group Pnma (No. 62), 76 atoms in the conventional cell
Cell: a = 13.190 Å, b = 4.849 Å, c = 15.866 Å
Nb ×4 at 0.8660 0.2500 0.0415
Nb ×4 at 0.7513 0.2500 0.4733
Nb ×4 at 0.5677 0.2500 0.1984
Nb ×4 at 0.9567 0.2500 0.5929
Cr ×8 at 0.5614 0.0089 0.3793
Cr ×4 at 0.8116 0.2500 0.7492
Cr ×8 at 0.8651 0.9919 0.3241
Cr ×4 at 0.6348 0.2500 0.6547
Cr ×4 at 0.6264 0.2500 0.9972
Si ×4 at 0.9127 0.2500 0.1972
Si ×4 at 0.9505 0.2500 0.4345
Si ×4 at 0.5509 0.2500 0.5180
Si ×8 at 0.7164 0.0034 0.1196
Si ×4 at 0.9962 0.2500 0.7522
Si ×4 at 0.7092 0.2500 0.3075
Si ×4 at 0.7734 0.2500 0.8972
Volume 253.7 Å³ per formula unit, formation energy -200 kcal/mol

---

### Nb4CrSi3
Space group I4/mcm (No. 140), 32 atoms in the conventional cell
Cell: a = 9.886 Å, c = 4.910 Å
Nb ×16 at 0.2199 0.0805 0.0000
Cr ×4 at 0.5000 0.0000 0.7500
Si ×8 at 0.6553 0.1553 0.0000
Si ×4 at 0.0000 0.0000 0.7500
Volume 120.0 Å³ per formula unit, formation energy -117 kcal/mol

---

### Nb2Cr4Si5
Space group Ibam (No. 72), 44 atoms in the conventional cell
Cell: a = 7.489 Å, b = 15.762 Å, c = 4.849 Å
Nb ×8 at 0.1192 0.6412 0.0000
Cr ×8 at 0.5000 0.6919 0.2500
Cr ×8 at 0.2449 0.9388 0.0000
Si ×4 at 0.5000 0.0000 0.2500
Si ×8 at 0.4216 0.5647 0.0000
Si ×8 at 0.2933 0.7882 0.0000
Volume 143.1 Å³ per formula unit, formation energy -116 kcal/mol

---

### Nb2Cr3Si3
Space group Amm2 (No. 38), 32 atoms in the conventional cell
Cell: a = 4.838 Å, b = 12.652 Å, c = 7.091 Å
Nb ×2 at 0.5000 0.0000 0.2191
Nb ×4 at 0.0000 0.1230 0.1230
Nb ×2 at 0.0000 0.0000 0.7781
Cr ×8 at 0.2528 0.3350 0.9991
Cr ×4 at 0.5000 0.3742 0.3771
Si ×4 at 0.5000 0.2054 0.1977
Si ×2 at 0.5000 0.5000 0.1059
Si ×4 at 0.0000 0.2975 0.2973
Si ×2 at 0.0000 0.0000 0.4108
Volume 108.5 Å³ per formula unit, formation energy -78 kcal/mol